Relaxed crystal structure (computed, from a machine-learned potential, ±1.2 kcal/mol per atom)

VH10N2S2O8
Space group P2_1 (No. 4), 46 atoms in the conventional cell
Cell: a = 5.868 Å, b = 7.317 Å, c = 9.468 Å, β = 102.52 °
V ×2 at 0.2444 0.0135 0.2469; neighbours 2 N at 1.84–1.96 Å, 4 O at 1.96–2.09 Å
H ×2 at 0.8782 0.9876 0.5823; neighbours 1 O at 0.97 Å
H ×2 at 0.2031 0.1342 0.5958; neighbours 1 O at 1.00 Å
H ×2 at 0.1835 0.5810 0.7496; neighbours 1 O at 0.97 Å
H ×2 at 0.6129 0.0254 0.9001; neighbours 1 O at 0.97 Å
H ×2 at 0.4681 0.8301 0.0940; neighbours 1 O at 0.97 Å
H ×2 at 0.0194 0.5853 0.2716; neighbours 1 O at 0.99 Å
H ×2 at 0.6180 0.8323 0.2520; neighbours 1 O at 0.98 Å
H ×2 at 0.7101 0.3548 0.1038; neighbours 1 O at 1.00 Å
H ×2 at 0.5308 0.9010 0.7661; neighbours 1 O at 0.98 Å
H ×2 at 0.0420 0.7447 0.6715; neighbours 1 O at 0.98 Å
S ×2 at 0.5255 0.1928 0.5190; neighbours 2 O at 1.51–1.65 Å, 1 N at 1.57 Å
S ×2 at 0.0189 0.3109 0.0047; neighbours 1 N at 1.54 Å, 2 O at 1.55–1.68 Å
N ×2 at 0.5747 0.6942 0.6491; neighbours 1 S at 1.57 Å, 1 V at 1.84 Å
N ×2 at 0.0519 0.8059 0.1620; neighbours 1 S at 1.54 Å, 1 V at 1.96 Å
O ×2 at 0.3298 0.8627 0.4384; neighbours 1 S at 1.51 Å, 1 V at 2.09 Å
O ×2 at 0.9829 0.4957 0.3414; neighbours 2 H at 0.97–0.99 Å
O ×2 at 0.2301 0.7510 0.9462; neighbours 1 H at 1.00 Å, 1 S at 1.68 Å
O ×2 at 0.4719 0.4109 0.8246; neighbours 2 H at 0.97 Å, 1 V at 2.07 Å
O ×2 at 0.8309 0.6404 0.9399; neighbours 1 S at 1.55 Å, 1 V at 1.96 Å
O ×2 at 0.4759 0.9882 0.8297; neighbours 2 H at 0.97 Å
O ×2 at 0.7082 0.7465 0.4198; neighbours 1 H at 1.00 Å, 1 S at 1.65 Å
O ×2 at 0.9574 0.1112 0.3213; neighbours 2 H at 0.97 Å, 1 V at 2.09 Å
Volume 198.4 Å³ per formula unit, formation energy -483 kcal/mol